Crystal structures (calculated, machine-learned potential, ±3 kJ/mol per atom)

SiO2
Space group P4/mbm (No. 127), 96 atoms in the conventional cell
Cell: a = 15.630 Å, c = 9.851 Å
Si ×16 at 0.2076 0.5810 0.6425; neighbours 4 O at 1.61–1.63 Å
Si ×8 at 0.0720 0.5720 0.1559; neighbours 4 O at 1.59–1.63 Å
Si ×8 at 0.5485 0.6337 0.5000; neighbours 4 O at 1.59–1.63 Å
O ×8 at 0.9585 0.3278 0.5000; neighbours 2 Si at 1.63 Å
O ×16 at 0.8100 0.9312 0.3645; neighbours 2 Si at 1.61–1.63 Å
O ×4 at 0.5000 0.0000 0.1660; neighbours 2 Si at 1.59 Å
O ×16 at 0.4618 0.1587 0.7697; neighbours 2 Si at 1.61–1.63 Å
O ×8 at 0.6820 0.8180 0.6479; neighbours 2 Si at 1.63 Å
O ×8 at 0.8924 0.0505 0.5000; neighbours 2 Si at 1.59 Å
O ×4 at 0.9074 0.4074 0.0000; neighbours 2 Si at 1.60 Å
Volume 75.2 Å³ per formula unit, formation energy -887 kJ/mol

KErMo2O8
Space group Pbcn (No. 60), 48 atoms in the conventional cell
Cell: a = 5.041 Å, b = 18.119 Å, c = 7.870 Å
K ×4 at 0.0000 0.2277 0.7500; neighbours 8 O at 2.67–3.40 Å
Er ×4 at 0.0000 0.9950 0.7500; neighbours 8 O at 2.26–2.46 Å
Mo ×8 at 0.0215 0.6010 0.5142; neighbours 6 O at 1.72–2.69 Å
O ×8 at 0.1096 0.6884 0.9801; neighbours 1 Mo at 1.72 Å, 2 K at 2.67–2.77 Å
O ×8 at 0.2677 0.8999 0.8354; neighbours 1 Mo at 1.76 Å, 1 Er at 2.29 Å, 1 K at 3.40 Å
O ×8 at 0.2495 0.9668 0.5046; neighbours 2 Mo at 1.85–2.69 Å, 2 Er at 2.36–2.46 Å
O ×8 at 0.2426 0.5942 0.6913; neighbours 2 Mo at 1.79–2.68 Å, 1 Er at 2.26 Å, 1 K at 2.78 Å
Volume 179.7 Å³ per formula unit, formation energy -2973 kJ/mol